Relaxed crystal structure (computed, ±1.2 kcal/mol per atom)

Ir2ZnGa
Space group Fm-3m (No. 225), 16 atoms in the conventional cell
Cell: a = 6.005 Å
Zn ×4; neighbours 8 Ir at 2.60 Å, 6 Ga at 3.00 Å
Ga ×4; neighbours 8 Ir at 2.60 Å, 6 Zn at 3.00 Å
Ir ×8; neighbours 4 Ga at 2.60 Å, 4 Zn at 2.60 Å, 6 Ir at 3.00 Å
Volume 54.1 Å³ per formula unit, formation energy −37 kcal/mol

ZrIr2Ga
Space group I-4m2 (No. 119), 8 atoms in the conventional cell
Cell: a = 3.812 Å, c = 8.584 Å
Zr ×2 at 0.5000 0.0000 0.7500; neighbours 8 Ir at 2.70–2.87 Å, 4 Ga at 2.87 Å, 4 Zr at 3.81 Å
Ga ×2 at 0.0000 0.0000 0.0000; neighbours 8 Ir at 2.70–2.87 Å, 4 Zr at 2.87 Å
Ir ×2 at 0.0000 0.5000 0.7500; neighbours 4 Zr at 2.70 Å, 4 Ga at 2.87 Å, 4 Ir at 2.87 Å
Ir ×2 at 0.5000 0.5000 0.0000; neighbours 4 Ga at 2.70 Å, 4 Ir at 2.87 Å, 4 Zr at 2.87 Å
Volume 62.4 Å³ per formula unit, formation energy -61 kcal/mol